Lowest-energy products of mixtures of solids, 0 K (calculated, machine-learned potential)

FeSe + 3 PbSe2 = 2 Se + FeSe2 + 3 PbSe   -80 ± 40 kJ/mol
Pr2S3 + B2S3: no products of lower energy found


FeSe2O6 polymorphs (±6 kJ/mol)

a) I2_12_12_1, 127.6 Å³ per formula unit, energy above the lowest 0.0 kJ/mol; a = 9.628 Å, b = 10.268 Å, c = 10.328 Å
   Fe: 6 O at 1.83–2.02 Å
   Se: 3 O at 1.66–1.78 Å
   O: 1 Se at 1.66–1.78 Å, 1 Fe at 1.83–2.02 Å

b) P2_1/c, 126.9 Å³ per formula unit, energy above the lowest 0.7 kJ/mol; a = 6.420 Å, b = 9.768 Å, c = 8.096 Å, β = 91.0 °
   Fe: 6 O at 1.92–2.12 Å
   Se: 3 O at 1.63–1.74 Å
   O: 1 Se at 1.63–1.74 Å, 0 to 2 Fe at 1.92–2.12 Å


Lowest-energy products of mixtures of solids, 0 K

FeSe + Zn ⟶ Fe + ZnSe   -1.26 ± 0.12 eV
Nb2O5 + CdO ⟶ CdNb2O6   -0.73 ± 0.15 eV
Sm2Te3 + 2 K ⟶ K2Te + 2 SmTe   -2.72 ± 0.3 eV
CeS2 + CuS: no products of lower energy found
CdO + Nd2O3: no products of lower energy found
9 BiI3 + 9 In ⟶ Bi9I2 + 2 InI2 + 7 InI3   -6.66 ± 0.8 eV
4 FeBr3 + 3 Th ⟶ 4 Fe + 3 ThBr4   -18.94 ± 0.4 eV
4 In2Se3 + 6 Pu ⟶ 5 In + 3 InSe + 3 Pu2Se3   -20.19 ± 1 eV


FeSeO5 polymorphs (±1.1 kcal/mol)

1) P2_1/c, 90.6 Å³ per formula unit, energy above the lowest 43.8 kcal/mol; a = 6.117 Å, b = 8.599 Å, c = 8.838 Å, β = 128.8 °
   Fe (0.309, 0.643, 0.451): 6 O at 1.67–2.04 Å
   Se (0.300, 0.377, 0.698): 3 O at 1.67–1.76 Å
   O (0.369, 0.416, 0.536): 1 Se at 1.76 Å, 2 Fe at 1.97–2.04 Å
   O (0.952, 0.342, 0.507): 1 Se at 1.73 Å, 1 Fe at 1.86 Å
   O (0.417, 0.195, 0.769): 1 Se at 1.67 Å, 1 Fe at 1.98 Å
   O (0.274, 0.826, 0.375): 1 Fe at 1.67 Å
   O (0.065, 0.601, 0.211): 1 Fe at 1.70 Å

2) Cc, 86.8 Å³ per formula unit, energy above the lowest 0.0 kcal/mol; a = 6.712 Å, b = 8.322 Å, c = 6.788 Å, β = 113.6 °
   Fe (0.497, 0.996, 0.488): 6 O at 1.70–2.05 Å
   Se (0.500, 0.324, 0.251): 4 O at 1.63–1.65 Å
   O (0.815, 0.936, 0.077): 1 Se at 1.63 Å, 1 Fe at 2.05 Å
   O (0.186, 0.933, 0.430): 1 Se at 1.63 Å, 1 Fe at 2.03 Å
   O (0.391, 0.209, 0.380): 1 Se at 1.65 Å, 1 Fe at 1.94 Å
   O (0.612, 0.213, 0.123): 1 Se at 1.64 Å, 1 Fe at 1.97 Å
   O (0.499, 0.928, 0.252): 2 Fe at 1.70–1.90 Å


Bond lengths by coordination number

bond,neighbours,"average length, median (Å)","average length, middle 80% (Å)",crystals,example
Fe–Se,4,2.44,2.37–2.50,73,TlCuFeSe2
Fe–Se,6,2.56,2.40–2.67,59,Fe7Se8


Crystal structure (±0.05 eV per atom)

### Fe2H11Se3O15
Space group P2_1/c (No. 14), 124 atoms in the conventional cell
Cell: a = 16.547 Å, b = 7.736 Å, c = 9.838 Å, β = 97.32 °
Fe ×4 at 0.4031 0.7627 0.5451; neighbours 6 O at 1.95–2.05 Å
Fe ×4 at 0.1067 0.7340 0.5898; neighbours 6 O at 1.78–2.10 Å
H ×4 at 0.4254 0.4502 0.9113; neighbours 1 O at 0.98 Å
H ×4 at 0.3587 0.4105 0.0106; neighbours 1 O at 0.99 Å
H ×4 at 0.3573 0.3535 0.6025; neighbours 1 O at 0.98 Å
H ×4 at 0.2981 0.2396 0.6743; neighbours 1 O at 0.98 Å
H ×4 at 0.2650 0.2240 0.9133; neighbours 1 O at 0.97 Å
H ×4 at 0.2214 0.6245 0.4926; neighbours 1 O at 1.00 Å
H ×4 at 0.1990 0.1786 0.7905; neighbours 1 O at 0.96 Å
H ×4 at 0.1597 0.3267 0.5911; neighbours 1 O at 0.97 Å
H ×4 at 0.1529 0.0385 0.5082; neighbours 1 O at 0.99 Å
H ×4 at 0.0751 0.2425 0.5759; neighbours 1 O at 0.97 Å
H ×4 at 0.1155 0.5616 0.8773; neighbours 1 O at 0.98 Å
Se ×4 at 0.4802 0.9659 0.8133; neighbours 3 O at 1.70 Å
Se ×4 at 0.2743 0.7202 0.7734; neighbours 3 O at 1.68–1.75 Å
Se ×4 at 0.0346 0.9772 0.8101; neighbours 3 O at 1.68–1.73 Å
O ×4 at 0.4970 0.8690 0.6646; neighbours 1 Se at 1.70 Å, 1 Fe at 2.00 Å
O ×4 at 0.4777 0.7862 0.9115; neighbours 1 Se at 1.70 Å, 1 Fe at 1.95 Å
O ×4 at 0.4226 0.5334 0.6339; neighbours 1 Se at 1.71 Å, 1 Fe at 1.99 Å
O ×4 at 0.3805 0.5014 0.9543; neighbours 2 H at 0.98 Å, 1 Fe at 2.05 Å
O ×4 at 0.3288 0.8387 0.6751; neighbours 1 Se at 1.68 Å, 1 Fe at 1.97 Å
O ×4 at 0.3197 0.2563 0.5868; neighbours 2 H at 0.98 Å
O ×4 at 0.3014 0.8238 0.9239; neighbours 1 Se at 1.69 Å, 1 Fe at 2.05 Å
O ×4 at 0.2468 0.2473 0.8173; neighbours 2 H at 0.96 Å
O ×4 at 0.1780 0.5779 0.5449; neighbours 1 H at 1.00 Å, 1 Fe at 1.78 Å
O ×4 at 0.1788 0.8196 0.7363; neighbours 1 Se at 1.75 Å, 1 Fe at 1.87 Å
O ×4 at 0.1329 0.2154 0.5896; neighbours 2 H at 0.97 Å
O ×4 at 0.1504 0.5768 0.9644; neighbours 2 H at 0.98 Å, 1 Fe at 2.10 Å
O ×4 at 0.0634 0.5383 0.7044; neighbours 1 Se at 1.68 Å, 1 Fe at 2.07 Å
O ×4 at 0.0257 0.8732 0.6539; neighbours 1 Se at 1.72 Å, 1 Fe at 1.89 Å
O ×4 at 0.0291 0.8130 0.9276; neighbours 1 Se at 1.73 Å, 1 Fe at 1.95 Å
Volume 312.3 Å³ per formula unit, formation energy -34.14 eV per formula unit